Polymorphs of LaC2 (calculated, machine-learned potential, ±7 meV/atom)

1) I4/mmm, 50.3 Å³ per formula unit, energy above the lowest 0 meV/atom
   La: 10 C at 2.64–2.84 Å, 12 La at 3.92–4.29 Å
   C: 1 C at 1.29 Å, 5 La at 2.64–2.84 Å
2) Immm, 52.3 Å³ per formula unit, energy above the lowest 86 meV/atom
   La: 8 C at 2.67–2.78 Å, 12 La at 3.96–4.87 Å
   C: 1 C at 1.29 Å, 4 La at 2.67–2.78 Å